Crystal structures (computed, from a machine-learned potential, ±0.03 eV per atom)

### Ba6Ti7Ta9O42
Space group Cm (No. 8), 128 atoms in the conventional cell
Cell: a = 9.049 Å, b = 15.618 Å, c = 11.782 Å, β = 90.06 °
Ba ×2; neighbours 13 O at 2.71–3.56 Å
Ba ×2; neighbours 13 O at 2.77–3.40 Å
Ba ×4; neighbours 13 O at 2.73–3.51 Å
Ba ×4; neighbours 13 O at 2.73–3.61 Å
Ta ×2; neighbours 6 O at 1.90–2.07 Å
Ta ×4; neighbours 6 O at 1.95–2.03 Å
Ta ×4; neighbours 6 O at 1.92–2.03 Å
Ta ×4; neighbours 6 O at 1.91–2.08 Å
Ta ×4; neighbours 6 O at 1.87–2.09 Å
Ti ×2; neighbours 6 O at 1.94–2.07 Å
Ti ×2; neighbours 6 O at 1.75–2.16 Å
Ti ×2; neighbours 6 O at 1.85–2.03 Å
Ti ×4; neighbours 6 O at 1.83–2.06 Å
Ti ×4; neighbours 6 O at 1.90–2.11 Å
O ×2; neighbours 3 Ti at 1.98–2.01 Å, 1 Ba at 2.71 Å
O ×2; neighbours 2 Ta at 2.04 Å, 1 Ti at 2.16 Å, 1 Ba at 2.79 Å
O ×2; neighbours 2 Ti at 1.75–1.97 Å, 3 Ba at 3.08–3.40 Å
O ×4; neighbours 1 Ti at 1.94 Å, 1 Ta at 1.95 Å, 2 Ba at 2.77–3.05 Å
O ×4; neighbours 1 Ta at 1.92 Å, 1 Ti at 1.96 Å, 2 Ba at 2.80–3.00 Å
O ×2; neighbours 1 Ti at 1.85 Å, 1 Ta at 1.90 Å, 3 Ba at 3.18–3.56 Å
O ×2; neighbours 1 Ta at 2.00 Å, 2 Ti at 2.06 Å, 1 Ba at 2.83 Å
O ×2; neighbours 1 Ti at 2.03 Å, 2 Ta at 2.08 Å, 1 Ba at 2.78 Å
O ×4; neighbours 1 Ti at 1.90 Å, 1 Ta at 1.97 Å, 2 Ba at 2.76–3.03 Å
O ×4; neighbours 2 Ta at 1.92–2.03 Å, 2 Ba at 2.85–3.13 Å
O ×4; neighbours 1 Ti at 1.90 Å, 1 Ta at 1.96 Å, 2 Ba at 2.82–3.06 Å
O ×4; neighbours 2 Ta at 1.92–2.02 Å, 2 Ba at 2.85–3.18 Å
O ×4; neighbours 1 Ti at 1.91 Å, 1 Ta at 1.94 Å, 2 Ba at 2.89–3.12 Å
O ×4; neighbours 2 Ta at 1.93–2.01 Å, 2 Ba at 2.87–3.12 Å
O ×4; neighbours 1 Ti at 1.90 Å, 1 Ta at 1.95 Å, 2 Ba at 2.82–3.15 Å
O ×4; neighbours 2 Ta at 1.92–2.03 Å, 2 Ba at 2.79–3.17 Å
O ×4; neighbours 1 Ta at 1.99 Å, 2 Ti at 2.03–2.11 Å, 1 Ba at 2.73 Å
O ×4; neighbours 1 Ti at 2.03 Å, 2 Ta at 2.07–2.09 Å, 1 Ba at 2.81 Å
O ×4; neighbours 1 Ti at 1.83 Å, 1 Ta at 1.91 Å, 3 Ba at 3.19–3.61 Å
O ×4; neighbours 1 Ti at 1.93 Å, 1 Ta at 1.98 Å, 2 Ba at 2.83–3.06 Å
O ×4; neighbours 2 Ta at 1.93–2.01 Å, 2 Ba at 2.90–3.14 Å
O ×4; neighbours 2 Ti at 2.02 Å, 1 Ta at 2.05 Å, 1 Ba at 2.75 Å
O ×4; neighbours 2 Ti at 1.97–2.07 Å, 1 Ta at 2.04 Å, 1 Ba at 2.73 Å
O ×4; neighbours 1 Ta at 1.87 Å, 1 Ti at 1.91 Å, 3 Ba at 3.09–3.51 Å
Volume 832.5 Å³ per formula unit, formation energy -211.72 eV per formula unit

### Ba3Ti6Ta2O21
Space group Cm (No. 8), 128 atoms in the conventional cell
Cell: a = 8.929 Å, b = 15.365 Å, c = 11.830 Å, β = 90.64 °
Ba ×4; neighbours 13 O at 2.72–3.47 Å
Ba ×4; neighbours 13 O at 2.68–3.43 Å
Ba ×2; neighbours 13 O at 2.73–3.63 Å
Ba ×2; neighbours 13 O at 2.71–3.56 Å
Ta ×4; neighbours 6 O at 1.88–2.15 Å
Ta ×4; neighbours 6 O at 1.89–2.11 Å
Ti ×4; neighbours 6 O at 1.84–2.04 Å
Ti ×4; neighbours 6 O at 1.85–2.04 Å
Ti ×2; neighbours 6 O at 1.83–2.07 Å
Ti ×4; neighbours 6 O at 1.84–2.05 Å
Ti ×2; neighbours 6 O at 1.84–2.04 Å
Ti ×2; neighbours 6 O at 1.85–2.07 Å
Ti ×4; neighbours 6 O at 1.84–2.05 Å
Ti ×2; neighbours 6 O at 1.85–2.04 Å
O ×4; neighbours 1 Ta at 1.91 Å, 1 Ti at 1.92 Å, 2 Ba at 2.86–3.02 Å
O ×4; neighbours 1 Ti at 1.92 Å, 1 Ta at 1.98 Å, 2 Ba at 2.87–3.08 Å
O ×4; neighbours 1 Ti at 1.90 Å, 1 Ta at 1.93 Å, 2 Ba at 2.80–3.05 Å
O ×4; neighbours 1 Ti at 1.95 Å, 1 Ta at 2.11 Å, 2 Ba at 2.73–3.23 Å
O ×4; neighbours 1 Ta at 1.89 Å, 1 Ti at 2.00 Å, 2 Ba at 2.80–3.12 Å
O ×4; neighbours 1 Ti at 1.89 Å, 1 Ta at 2.09 Å, 2 Ba at 2.75–3.38 Å
O ×4; neighbours 1 Ti at 1.95 Å, 1 Ta at 2.10 Å, 2 Ba at 2.75–3.29 Å
O ×4; neighbours 1 Ta at 1.90 Å, 1 Ti at 2.00 Å, 2 Ba at 2.76–3.13 Å
O ×4; neighbours 1 Ta at 1.88 Å, 1 Ti at 1.98 Å, 2 Ba at 2.73–2.96 Å
O ×4; neighbours 1 Ti at 1.88 Å, 1 Ta at 1.97 Å, 2 Ba at 2.86–2.99 Å
O ×4; neighbours 1 Ti at 2.04 Å, 1 Ta at 2.15 Å, 2 Ba at 2.74–3.21 Å
O ×4; neighbours 1 Ti at 1.88 Å, 1 Ta at 1.98 Å, 2 Ba at 2.86–2.96 Å
O ×4; neighbours 3 Ti at 1.94–2.05 Å, 1 Ba at 2.68 Å
O ×4; neighbours 3 Ti at 1.95–2.05 Å, 1 Ba at 2.72 Å
O ×2; neighbours 3 Ti at 1.95–2.04 Å, 1 Ba at 2.81 Å
O ×4; neighbours 3 Ti at 1.93–2.02 Å, 1 Ba at 2.76 Å
O ×2; neighbours 3 Ti at 1.99–2.07 Å, 1 Ba at 2.71 Å
O ×2; neighbours 3 Ti at 1.94–2.04 Å, 1 Ba at 2.84 Å
O ×4; neighbours 3 Ti at 1.92–2.07 Å, 1 Ba at 2.73 Å
O ×2; neighbours 3 Ti at 1.99–2.02 Å, 1 Ba at 2.73 Å
O ×4; neighbours 2 Ti at 1.84 Å, 3 Ba at 3.05–3.47 Å
O ×4; neighbours 2 Ti at 1.84 Å, 3 Ba at 3.07–3.43 Å
O ×2; neighbours 2 Ti at 1.83 Å, 3 Ba at 3.13–3.63 Å
O ×2; neighbours 2 Ti at 1.85 Å, 3 Ba at 3.10–3.56 Å
Volume 405.7 Å³ per formula unit, formation energy -101.65 eV per formula unit

### Ba4ZnTiTa2O12
Space group I4_1/amd (No. 141), 80 atoms in the conventional cell
Cell: a = 8.078 Å, c = 16.270 Å
Ba ×16; neighbours 12 O at 2.82–2.90 Å
Ta ×8; neighbours 6 O at 1.91–2.10 Å
Ti ×4; neighbours 6 O at 1.95–2.00 Å
Zn ×4; neighbours 6 O at 2.10–2.17 Å
O ×8; neighbours 1 Ta at 1.91 Å, 1 Zn at 2.17 Å, 4 Ba at 2.83 Å
O ×16; neighbours 1 Ta at 1.95 Å, 1 Zn at 2.10 Å, 4 Ba at 2.82–2.89 Å
O ×16; neighbours 1 Ti at 2.00 Å, 1 Ta at 2.04 Å, 4 Ba at 2.86–2.90 Å
O ×8; neighbours 1 Ti at 1.95 Å, 1 Ta at 2.10 Å, 4 Ba at 2.89 Å
Volume 265.4 Å³ per formula unit, formation energy -64.80 eV per formula unit

### Ba4ZnTiTa2O12
Space group P4/mmm (No. 123), 20 atoms in the conventional cell
Cell: a = 5.719 Å, c = 8.104 Å
Ba ×4; neighbours 12 O at 2.82–2.91 Å
Ta ×1; neighbours 6 O at 1.95–2.08 Å
Ta ×1; neighbours 6 O at 1.93–2.04 Å
Ti ×1; neighbours 6 O at 1.97–2.00 Å
Zn ×1; neighbours 6 O at 2.10–2.13 Å
O ×4; neighbours 1 Ta at 1.95 Å, 1 Zn at 2.10 Å, 4 Ba at 2.82 Å
O ×4; neighbours 1 Ti at 2.00 Å, 1 Ta at 2.04 Å, 4 Ba at 2.91 Å
O ×2; neighbours 1 Ta at 1.93 Å, 1 Zn at 2.13 Å, 4 Ba at 2.86 Å
O ×2; neighbours 1 Ti at 1.97 Å, 1 Ta at 2.08 Å, 4 Ba at 2.86 Å
Volume 265.0 Å³ per formula unit, formation energy -64.61 eV per formula unit

---

TlBa2TaO6
Space group Fm-3m (No. 225), 40 atoms in the conventional cell
Cell: a = 8.371 Å
Ba ×8; neighbours 12 O at 2.96 Å
Ta ×4; neighbours 6 O at 1.98 Å
Tl ×4; neighbours 6 O at 2.21 Å
O ×24; neighbours 1 Ta at 1.98 Å, 1 Tl at 2.21 Å, 4 Ba at 2.96 Å
Volume 146.6 Å³ per formula unit, formation energy -27.41 eV per formula unit

Ba2TmTaO6
Space group Fm-3m (No. 225), 40 atoms in the conventional cell
Cell: a = 8.381 Å
Ba ×8; neighbours 12 O at 2.97 Å
Tm ×4; neighbours 6 O at 2.20 Å
Ta ×4; neighbours 6 O at 1.99 Å
O ×24; neighbours 1 Ta at 1.99 Å, 1 Tm at 2.20 Å, 4 Ba at 2.97 Å
Volume 147.2 Å³ per formula unit, formation energy -35.56 eV per formula unit

Ba2YTaO6
Space group I4/m (No. 87), 20 atoms in the conventional cell
Cell: a = 5.937 Å, c = 8.441 Å
Ba ×4; neighbours 12 O at 2.83–3.13 Å
Y ×2; neighbours 6 O at 2.23 Å
Ta ×2; neighbours 6 O at 1.99 Å
O ×8; neighbours 1 Ta at 1.99 Å, 1 Y at 2.23 Å, 4 Ba at 2.83–3.13 Å
O ×4; neighbours 1 Ta at 1.99 Å, 1 Y at 2.23 Å, 4 Ba at 2.97 Å
Volume 148.8 Å³ per formula unit, formation energy -35.51 eV per formula unit

Ba2YTaO6
Space group Fm-3m (No. 225), 40 atoms in the conventional cell
Cell: a = 8.419 Å
Ba ×8; neighbours 12 O at 2.98 Å
Y ×4; neighbours 6 O at 2.22 Å
Ta ×4; neighbours 6 O at 1.99 Å
O ×24; neighbours 1 Ta at 1.99 Å, 1 Y at 2.22 Å, 4 Ba at 2.98 Å
Volume 149.2 Å³ per formula unit, formation energy -35.49 eV per formula unit

Ba2YbTaO6
Space group Fm-3m (No. 225), 40 atoms in the conventional cell
Cell: a = 8.363 Å
Ba ×8; neighbours 12 O at 2.96 Å
Yb ×4; neighbours 6 O at 2.19 Å
Ta ×4; neighbours 6 O at 1.99 Å
O ×24; neighbours 1 Ta at 1.99 Å, 1 Yb at 2.19 Å, 4 Ba at 2.96 Å
Volume 146.2 Å³ per formula unit, formation energy -34.95 eV per formula unit

BaTbO3
Space group I4/mcm (No. 140), 20 atoms in the conventional cell
Cell: a = 6.016 Å, c = 8.619 Å
Ba ×4; neighbours 12 O at 2.80–3.28 Å
Tb ×4; neighbours 6 O at 2.15 Å
O ×8; neighbours 2 Tb at 2.15 Å, 4 Ba at 2.80–3.28 Å
O ×4; neighbours 2 Tb at 2.15 Å, 4 Ba at 3.01 Å
Volume 78.0 Å³ per formula unit, formation energy -16.69 eV per formula unit

BaTbO3
Space group Pm-3m (No. 221), 5 atoms in the conventional cell
Cell: a = 4.285 Å
Ba ×1; neighbours 12 O at 3.03 Å
Tb ×1; neighbours 6 O at 2.14 Å
O ×3; neighbours 2 Tb at 2.14 Å, 4 Ba at 3.03 Å
Volume 78.7 Å³ per formula unit, formation energy -16.64 eV per formula unit

BaTbO3
Space group Pnma (No. 62), 20 atoms in the conventional cell
Cell: a = 6.037 Å, b = 8.516 Å, c = 6.071 Å
Ba ×4; neighbours 12 O at 2.72–3.35 Å
Tb ×4; neighbours 6 O at 2.15 Å
O ×8; neighbours 2 Tb at 2.15 Å, 4 Ba at 2.83–3.23 Å
O ×4; neighbours 2 Tb at 2.16 Å, 4 Ba at 2.72–3.35 Å
Volume 78.0 Å³ per formula unit, formation energy -16.69 eV per formula unit